Crystal structures (computed, from a machine-learned potential, ±0.7 kcal/mol per atom)

LiMn2B2O6
Space group P1 (No. 1), 44 atoms in the conventional cell
Cell: a = 5.239 Å, b = 8.935 Å, c = 11.026 Å, α = 113.18 °, β = 101.15 °, γ = 90.41 °
Li ×1 at 0.7016 0.8430 0.6543
Li ×1 at 0.9377 0.0595 0.1605
Li ×1 at 0.5951 0.4567 0.9175
Li ×1 at 0.3480 0.2187 0.3994
Mn ×1 at 0.8964 0.7143 0.1427
Mn ×1 at 0.3518 0.8661 0.3797
Mn ×1 at 0.6097 0.7876 0.8885
Mn ×1 at 0.8451 0.3578 0.3829
Mn ×1 at 0.1746 0.6230 0.6358
Mn ×1 at 0.4167 0.2523 0.1252
Mn ×1 at 0.6523 0.1759 0.6237
Mn ×1 at 0.0874 0.2433 0.8682
B ×1 at 0.4110 0.9157 0.1441
B ×1 at 0.1620 0.9672 0.6282
B ×1 at 0.8765 0.3678 0.1138
B ×1 at 0.3491 0.5285 0.3757
B ×1 at 0.6319 0.4973 0.6232
B ×1 at 0.0971 0.5853 0.8739
B ×1 at 0.8632 0.0204 0.3766
B ×1 at 0.6124 0.1187 0.8704
O ×1 at 0.6454 0.8814 0.1019
O ×1 at 0.9639 0.8732 0.3563
O ×1 at 0.0530 0.8375 0.6355
O ×1 at 0.2999 0.8094 0.1905
O ×1 at 0.3891 0.9639 0.5748
O ×1 at 0.7388 0.4900 0.1090
O ×1 at 0.7201 0.9799 0.8484
O ×1 at 0.4588 0.6563 0.3670
O ×1 at 0.7912 0.2571 0.1615
O ×1 at 0.5511 0.6539 0.6671
O ×1 at 0.1030 0.3326 0.0633
O ×1 at 0.8750 0.4752 0.5932
O ×1 at 0.1512 0.5301 0.4426
O ×1 at 0.8659 0.6207 0.9187
O ×1 at 0.4368 0.3696 0.3154
O ×1 at 0.2072 0.6901 0.8255
O ×1 at 0.9950 0.1417 0.3620
O ×1 at 0.4711 0.3652 0.5984
O ×1 at 0.2871 0.0462 0.1397
O ×1 at 0.2266 0.4564 0.8777
O ×1 at 0.6183 0.0479 0.4113
O ×1 at 0.7091 0.2396 0.8352
O ×1 at 0.0614 0.1213 0.6808
O ×1 at 0.3985 0.1579 0.9319
Volume 115.9 Å³ per formula unit, formation energy -601 kcal/mol

TiO2
Space group I4/m (No. 87), 24 atoms in the conventional cell
Cell: a = 8.653 Å, c = 3.770 Å
Ti ×8 at 0.9846 0.7067 0.0000
O ×8 at 0.8485 0.5042 0.0000
O ×8 at 0.1582 0.8359 0.0000
Volume 35.3 Å³ per formula unit, formation energy -223 kcal/mol

Co2O3F
Space group C2/m (No. 12), 48 atoms in the conventional cell
Cell: a = 8.614 Å, b = 5.809 Å, c = 9.554 Å, β = 113.96 °
Co ×2 at 0.5000 0.5000 0.5000
Co ×4 at 0.7298 0.0000 0.9872
Co ×8 at 0.8753 0.2460 0.7503
Co ×2 at 0.0000 0.5000 0.5000
O ×8 at 0.4451 0.2499 0.5940
O ×8 at 0.8061 0.2468 0.9069
O ×4 at 0.7303 0.0000 0.6585
O ×4 at 0.5157 0.0000 0.8404
F ×4 at 0.2876 0.5000 0.3510
F ×4 at 0.9529 0.0000 0.1455
Volume 54.6 Å³ per formula unit, formation energy -168 kcal/mol

Crystal structures (±0.05 eV/atom)

### V3P2O8
Space group P2_1/c (No. 14), 26 atoms in the conventional cell
Cell: a = 5.260 Å, b = 8.306 Å, c = 9.166 Å, β = 124.27 °
V ×2 at 0.5000 0.0000 0.5000; neighbours 6 O at 2.15–2.16 Å
V ×4 at 0.5022 0.3577 0.6130; neighbours 5 O at 2.06–2.12 Å
P ×4 at 0.8451 0.6987 0.8070; neighbours 4 O at 1.52–1.55 Å
O ×4 at 0.6938 0.5833 0.6494; neighbours 1 P at 1.53 Å, 2 V at 2.06 Å
O ×4 at 0.2963 0.1307 0.2542; neighbours 1 P at 1.55 Å, 2 V at 2.11–2.16 Å
O ×4 at 0.8083 0.2018 0.6050; neighbours 1 P at 1.52 Å, 2 V at 2.10–2.15 Å
O ×4 at 0.2366 0.3521 0.0624; neighbours 1 P at 1.54 Å, 2 V at 2.12–2.16 Å
Volume 165.5 Å³ per formula unit, formation energy -2.389 eV/atom

### Cu4O3
Space group I4_1/amd (No. 141), 28 atoms in the conventional cell, origin choice 2
Cell: a = 5.794 Å, c = 9.861 Å
Cu ×8 at 0.2500 0.2500 0.2500; neighbours 4 O at 1.90–1.97 Å
Cu ×8 at 0.0000 0.5000 0.0000; neighbours 2 O at 1.84 Å
O ×4 at 0.5000 0.2500 0.1250; neighbours 4 Cu at 1.90 Å
O ×8 at 0.5000 0.7500 0.1352; neighbours 4 Cu at 1.84–1.97 Å
Volume 82.7 Å³ per formula unit, formation energy -0.719 eV/atom

### Ag2TaNbO6
Space group Cm (No. 8), 20 atoms in the conventional cell
Cell: a = 5.595 Å, b = 5.582 Å, c = 7.891 Å, β = 90.17 °
Ta ×2 at 0.5061 0.0000 0.4933; neighbours 6 O at 1.91–2.05 Å
Nb ×2 at 0.5238 0.0000 0.9930; neighbours 6 O at 1.87–2.09 Å
Ag ×2 at 0.0099 0.0000 0.7452; neighbours 3 O at 2.68 Å
Ag ×2 at 0.0109 0.0000 0.2454; neighbours 3 O at 2.68 Å
O ×4 at 0.7432 0.7473 0.0043; neighbours 2 Nb at 1.87–2.09 Å, 1 Ag at 2.69 Å
O ×4 at 0.7420 0.7483 0.5049; neighbours 2 Ta at 1.93–2.03 Å, 1 Ag at 2.69 Å
O ×2 at 0.4897 0.0000 0.7527; neighbours 1 Nb at 1.91 Å, 1 Ta at 2.05 Å, 1 Ag at 2.68 Å
O ×2 at 0.4891 0.0000 0.2519; neighbours 1 Ta at 1.91 Å, 1 Nb at 2.05 Å, 1 Ag at 2.68 Å
Volume 123.2 Å³ per formula unit, formation energy -2.140 eV/atom

### Mg5AlH21O17
Space group P1 (No. 1), 44 atoms in the conventional cell
Cell: a = 3.051 Å, b = 7.700 Å, c = 16.048 Å, α = 91.72 °, β = 90.16 °, γ = 100.47 °
Mg ×1 at 0.9977 0.9822 0.9869; neighbours 6 O at 2.02–2.13 Å
Mg ×1 at 0.5020 0.9874 0.1545; neighbours 6 O at 2.03–2.12 Å
Mg ×1 at 0.5168 0.0208 0.4910; neighbours 6 O at 2.03–2.21 Å
Mg ×1 at 0.0189 0.0201 0.3231; neighbours 6 O at 2.03–2.09 Å
Mg ×1 at 0.0074 0.0097 0.6544; neighbours 6 O at 2.00–2.19 Å
Al ×1 at 0.4965 0.9912 0.8201; neighbours 6 O at 1.85–1.99 Å
H ×1 at 0.6111 0.2449 0.0439; neighbours 1 O at 0.95 Å
H ×1 at 0.8200 0.5139 0.2660; neighbours 1 O at 0.96 Å
H ×1 at 0.8756 0.7205 0.0964; neighbours 1 O at 0.95 Å
H ×1 at 0.1471 0.2571 0.2012; neighbours 1 O at 0.96 Å
H ×1 at 0.2878 0.5263 0.3870; neighbours 1 O at 0.97 Å
H ×1 at 0.4286 0.7523 0.2795; neighbours 1 O at 0.96 Å
H ×1 at 0.7407 0.2807 0.4042; neighbours 1 O at 0.96 Å
H ×1 at 0.8121 0.5108 0.5720; neighbours 1 O at 0.96 Å
H ×1 at 0.5266 0.3526 0.3029; neighbours 1 O at 0.99 Å
H ×1 at 0.9520 0.7670 0.4327; neighbours 1 O at 0.96 Å
H ×1 at 0.1962 0.2799 0.5612; neighbours 1 O at 0.96 Å
H ×1 at 0.0159 0.4961 0.7501; neighbours 1 O at 0.97 Å
H ×1 at 0.2976 0.5293 0.4817; neighbours 1 O at 0.97 Å
H ×1 at 0.4406 0.7537 0.5965; neighbours 1 O at 0.96 Å
H ×1 at 0.5958 0.2578 0.7356; neighbours 1 O at 0.97 Å
H ×1 at 0.5539 0.4944 0.8418; neighbours 1 O at 1.03 Å
H ×1 at 0.5724 0.5098 0.6560; neighbours 1 O at 1.01 Å
H ×1 at 0.8565 0.7382 0.7638; neighbours 1 O at 0.99 Å
H ×1 at 0.1487 0.2444 0.8790; neighbours 1 O at 0.97 Å
H ×1 at 0.4182 0.7327 0.9111; neighbours 1 O at 0.97 Å
H ×1 at 0.7341 0.4814 0.9306; neighbours 1 O at 0.97 Å
O ×1 at 0.5608 0.1190 0.0400; neighbours 1 H at 0.95 Å, 3 Mg at 2.02–2.12 Å
O ×1 at 0.9354 0.8462 0.0935; neighbours 1 H at 0.95 Å, 3 Mg at 2.02–2.09 Å
O ×1 at 0.0683 0.1320 0.2060; neighbours 1 H at 0.96 Å, 3 Mg at 2.04–2.09 Å
O ×1 at 0.5126 0.4670 0.2782; neighbours 2 H at 0.96–0.99 Å
O ×1 at 0.4486 0.8744 0.2678; neighbours 1 H at 0.96 Å, 3 Mg at 2.03–2.07 Å
O ×1 at 0.5963 0.1735 0.3757; neighbours 1 H at 0.96 Å, 3 Mg at 2.07–2.21 Å
O ×1 at 0.0953 0.5253 0.4349; neighbours 2 H at 0.97 Å
O ×1 at 0.9570 0.8920 0.4323; neighbours 1 H at 0.96 Å, 3 Mg at 2.03 Å
O ×1 at 0.0788 0.1566 0.5513; neighbours 1 H at 0.96 Å, 3 Mg at 2.02–2.07 Å
O ×1 at 0.5192 0.5129 0.5939; neighbours 2 H at 0.96–1.01 Å
O ×1 at 0.4473 0.8788 0.6008; neighbours 1 H at 0.96 Å, 3 Mg at 2.00–2.09 Å
O ×1 at 0.5579 0.1300 0.7272; neighbours 1 H at 0.97 Å, 1 Al at 1.85 Å, 2 Mg at 2.10–2.12 Å
O ×1 at 0.7052 0.5068 0.7514; neighbours 1 H at 0.97 Å
O ×1 at 0.9338 0.8680 0.7710; neighbours 1 H at 0.99 Å, 2 Al at 1.93–1.96 Å, 1 Mg at 2.19 Å
O ×1 at 0.0627 0.1172 0.8726; neighbours 1 H at 0.97 Å, 2 Al at 1.96–1.99 Å, 1 Mg at 2.13 Å
O ×1 at 0.4552 0.4854 0.9028; neighbours 2 H at 0.97–1.03 Å
O ×1 at 0.4400 0.8595 0.9173; neighbours 1 H at 0.97 Å, 1 Al at 1.88 Å, 2 Mg at 2.09 Å
Volume 370.6 Å³ per formula unit, formation energy -1.723 eV/atom

### AgXe2AsF10
Space group I4/mcm (No. 140), 56 atoms in the conventional cell
Cell: a = 8.397 Å, c = 12.908 Å
Ag ×4 at 0.5000 0.0000 0.5000; neighbours 4 F at 2.44 Å
As ×4 at 0.0000 0.0000 0.5000; neighbours 6 F at 1.72 Å
Xe ×8 at 0.2500 0.2500 0.2500; neighbours 2 F at 2.00 Å
F ×16 at 0.8102 0.0785 0.0000; neighbours 1 As at 1.72 Å
F ×8 at 0.5000 0.5000 0.1337; neighbours 1 As at 1.73 Å
F ×16 at 0.6169 0.1169 0.3447; neighbours 1 Xe at 2.00 Å, 1 Ag at 2.44 Å
Volume 227.5 Å³ per formula unit, formation energy -1.415 eV/atom

### ZnVSiO5
Space group P1 (No. 1), 16 atoms in the conventional cell
Cell: a = 5.128 Å, b = 5.446 Å, c = 7.087 Å, α = 106.56 °, β = 106.84 °, γ = 101.74 °
V ×1 at 0.5062 0.9982 0.4929; neighbours 6 O at 1.72–2.03 Å
V ×1 at 0.4933 0.9992 0.9862; neighbours 6 O at 1.79–2.06 Å
Zn ×1 at 0.2227 0.3346 0.7237; neighbours 4 O at 1.92–2.09 Å
Zn ×1 at 0.7797 0.6559 0.2812; neighbours 4 O at 1.92–2.07 Å
Si ×1 at 0.8168 0.6488 0.7600; neighbours 4 O at 1.62–1.64 Å
Si ×1 at 0.1867 0.3491 0.2447; neighbours 4 O at 1.62–1.64 Å
O ×1 at 0.5760 0.6533 0.8686; neighbours 1 Si at 1.63 Å, 1 Zn at 1.99 Å, 1 V at 2.01 Å
O ×1 at 0.4194 0.3484 0.1285; neighbours 1 Si at 1.63 Å, 1 Zn at 1.98 Å, 1 V at 2.05 Å
O ×1 at 0.7476 0.7739 0.5765; neighbours 1 Si at 1.62 Å, 1 V at 1.99 Å, 1 Zn at 2.07 Å
O ×1 at 0.2599 0.2225 0.4269; neighbours 1 Si at 1.62 Å, 1 V at 1.98 Å, 1 Zn at 2.09 Å
O ×1 at 0.1680 0.6537 0.3399; neighbours 1 Si at 1.64 Å, 1 Zn at 1.92 Å, 1 V at 2.03 Å
O ×1 at 0.8353 0.3435 0.6669; neighbours 1 Si at 1.64 Å, 1 Zn at 1.92 Å, 1 V at 2.02 Å
O ×1 at 0.8641 0.1867 0.0713; neighbours 1 Si at 1.62 Å, 1 V at 1.79 Å
O ×1 at 0.1343 0.8100 0.9417; neighbours 1 Si at 1.62 Å, 1 V at 1.80 Å
O ×1 at 0.6011 0.9529 0.2743; neighbours 2 V at 1.72–2.06 Å, 1 Zn at 2.02 Å
O ×1 at 0.3911 0.0441 0.7303; neighbours 2 V at 1.84–1.91 Å, 1 Zn at 1.96 Å
Volume 86.3 Å³ per formula unit, formation energy -2.544 eV/atom